## Crystal structures (computed, from a machine-learned potential, ±0.05 eV per atom)

### DyRh2Sn
Space group Fm-3m (No. 225), 16 atoms in the conventional cell
Cell: a = 6.555 Å
Dy ×4 at 0.0000 0.0000 0.5000; neighbours 8 Rh at 2.84 Å, 6 Sn at 3.28 Å, 12 Dy at 4.64 Å
Sn ×4 at 0.0000 0.5000 0.5000; neighbours 8 Rh at 2.84 Å, 6 Dy at 3.28 Å
Rh ×8 at 0.7500 0.7500 0.2500; neighbours 4 Dy at 2.84 Å, 4 Sn at 2.84 Å, 6 Rh at 3.28 Å
Volume 70.4 Å³ per formula unit, formation energy −3.44 eV per formula unit
Same arrangement of atoms: TmLuRh2, MgHfCo2, ZrCu2Ga

### DyRh2Tl
Space group Fm-3m (No. 225), 16 atoms in the conventional cell
Cell: a = 6.593 Å
Dy ×4 at 0.0000 0.0000 0.0000; neighbours 8 Rh at 2.85 Å, 6 Tl at 3.30 Å, 12 Dy at 4.66 Å
Tl ×4 at 0.5000 0.0000 0.0000; neighbours 8 Rh at 2.85 Å, 6 Dy at 3.30 Å
Rh ×8 at 0.2500 0.7500 0.2500; neighbours 4 Tl at 2.85 Å, 4 Dy at 2.85 Å, 6 Rh at 3.30 Å
Volume 71.6 Å³ per formula unit, formation energy −2.51 eV per formula unit
Same arrangement of atoms: LuRh2Sn, AcRh2Pb, HoRu2Sn


DyTmRh2
Space group Fm-3m (No. 225), 16 atoms in the conventional cell
Cell: a = 6.732 Å
Dy ×4 at 0.0000 0.0000 0.0000; neighbours 8 Rh at 2.91 Å, 6 Tm at 3.37 Å, 12 Dy at 4.76 Å
Tm ×4 at 0.5000 0.0000 0.0000; neighbours 8 Rh at 2.91 Å, 6 Dy at 3.37 Å
Rh ×8 at 0.7500 0.7500 0.2500; neighbours 4 Dy at 2.91 Å, 4 Tm at 2.91 Å, 6 Rh at 3.37 Å
Volume 76.3 Å³ per formula unit, formation energy -3.59 eV per formula unit
Same arrangement of atoms: ErLuRh2, MgPaPt2

DyYRh2
Space group Fm-3m (No. 225), 16 atoms in the conventional cell
Cell: a = 6.785 Å
Dy ×4 at 0.0000 0.0000 0.0000; neighbours 8 Rh at 2.94 Å, 6 Y at 3.39 Å, 12 Dy at 4.80 Å
Y ×4 at 0.0000 0.0000 0.5000; neighbours 8 Rh at 2.94 Å, 6 Dy at 3.39 Å
Rh ×8 at 0.2500 0.2500 0.2500; neighbours 4 Y at 2.94 Å, 4 Dy at 2.94 Å, 6 Rh at 3.39 Å
Volume 78.1 Å³ per formula unit, formation energy -3.39 eV per formula unit
Same arrangement of atoms: LuThTc2, LuScIr2, ThScTc2, LaPmIr2